## Lowest-energy products of mixtures of solids, 0 K (calculated)

EuCl2 + YCl3: no products of lower energy found

2 TiS2 + Co → CoTi2S4
Formation energies (kcal/mol): TiS2 -98; Co 0; CoTi2S4 -210.
ΔE = 1×(-210) − 2×(-98) − 1×(0) = -14 ± 6 kcal/mol

TlBr3 + HoBr3: no products of lower energy found

LuF3 + Sn: no products of lower energy found

PrCl3 + 3 Na → Pr + 3 NaCl
Formation energies (kcal/mol): PrCl3 -248.9; Na 0.0; Pr 0.0; NaCl -98.7.
ΔE = 1×(0.0) + 3×(-98.7) − 1×(-248.9) − 3×(0.0) ≈ -47 ± 3 kcal/mol

Er2Te3 + Mo: no products of lower energy found


Lu2O3 + Re2O7: no products of lower energy found

Sb2Se3 + SiSe2: no products of lower energy found

Cs2S + 5 Cr2S3 -> 2 CsCr5S8
Formation energies (eV): Cs2S -3.7430; Cr2S3 -4.5892; CsCr5S8 -14.6467.
ΔE = 2×(-14.6467) − 1×(-3.7430) − 5×(-4.5892) ≈ -2.60 ± 0.6 eV

ZnS + Rh2S3: no products of lower energy found

MgS + Sn: no products of lower energy found

NiF2 + PuF4: no products of lower energy found


Al2Se3 + 6 Rb → 2 Al + 3 Rb2Se
Formation energies (kJ/mol): Al2Se3 −508.5; Rb 0.0; Al 0.0; Rb2Se −361.6.
ΔE = 2×(0.0) + 3×(−361.6) − 1×(−508.5) − 6×(0.0) ≈ −576 ± 40 kJ/mol

HoBr3 + Ag: no products of lower energy found


IrI3 + CoI2: no products of lower energy found
10 CsF + 3 Lu = 9 Cs + CsLu3F10   -33 ± 10 kcal/mol
Pr2Te3 + 6 Li = 2 Pr + 3 Li2Te   -51 ± 10 kcal/mol
PmN + BN: no products of lower energy found
ZrS2 + SnS = ZrSnS3   -2 ± 3 kcal/mol
BaTe + Mg: no products of lower energy found
H2O + Mg = H2 + MgO   -67 ± 5 kcal/mol
CdCl2 + CrCl3: no products of lower energy found